Relaxed crystal structures (computed, ±0.05 eV/atom)

Eu4C2N4F5
Space group P-42_1c (No. 114), 120 atoms in the conventional cell
Cell: a = 15.980 Å, c = 6.472 Å
Eu ×8 at 0.0876 0.6645 0.5129; neighbours 5 F at 2.34–2.47 Å, 4 N at 2.51–2.64 Å
Eu ×8 at 0.8316 0.5809 0.5203; neighbours 5 F at 2.45–2.55 Å, 3 N at 2.61–2.83 Å
Eu ×8 at 0.0795 0.8332 0.0132; neighbours 5 F at 2.47–2.61 Å, 3 N at 2.64–2.81 Å
Eu ×8 at 0.1754 0.9224 0.4921; neighbours 5 F at 2.43–2.58 Å, 2 N at 2.52–2.63 Å
C ×4 at 0.0000 0.5000 0.7927; neighbours 2 N at 1.23 Å
C ×8 at 0.2488 0.7452 0.7781; neighbours 2 N at 1.22–1.24 Å
C ×4 at 0.0000 0.0000 0.2349; neighbours 2 N at 1.23 Å
N ×8 at 0.2661 0.8221 0.2608; neighbours 1 C at 1.22 Å, 3 Eu at 2.61–2.83 Å
N ×8 at 0.0755 0.9847 0.2323; neighbours 1 C at 1.23 Å, 3 Eu at 2.52–2.81 Å
N ×8 at 0.0259 0.5725 0.7954; neighbours 1 C at 1.23 Å, 3 Eu at 2.54–2.72 Å
N ×8 at 0.1748 0.7240 0.7997; neighbours 1 C at 1.24 Å, 3 Eu at 2.51–2.70 Å
F ×8 at 0.2564 0.0046 0.2454; neighbours 4 Eu at 2.41–2.51 Å
F ×8 at 0.1843 0.9296 0.8661; neighbours 4 Eu at 2.43–2.54 Å
F ×8 at 0.1846 0.5669 0.6384; neighbours 4 Eu at 2.34–2.52 Å
F ×8 at 0.9470 0.6707 0.4079; neighbours 4 Eu at 2.35–2.57 Å
F ×8 at 0.0777 0.8065 0.4116; neighbours 4 Eu at 2.37–2.61 Å
Volume 206.6 Å³ per formula unit, formation energy -2.433 eV/atom

Na2EuCO3F3
Space group Pbca (No. 61), 80 atoms in the conventional cell
Cell: a = 6.561 Å, b = 10.705 Å, c = 14.022 Å
Eu ×8 at 0.0048 0.1836 0.4851; neighbours 6 F at 2.33–2.39 Å, 3 O at 2.40–2.50 Å
Na ×8 at 0.9435 0.5096 0.3936; neighbours 4 F at 2.19–2.55 Å, 2 O at 2.27–2.47 Å
Na ×8 at 0.7451 0.7810 0.2448; neighbours 4 O at 2.24–2.72 Å, 2 F at 2.28–2.39 Å
C ×8 at 0.4990 0.4840 0.6775; neighbours 3 O at 1.26–1.31 Å
O ×8 at 0.9459 0.6302 0.1870; neighbours 1 C at 1.28 Å, 2 Na at 2.24–2.72 Å, 1 Eu at 2.50 Å
O ×8 at 0.9292 0.5142 0.9071; neighbours 1 C at 1.31 Å, 2 Eu at 2.40–2.43 Å, 1 Na at 2.47 Å
O ×8 at 0.4946 0.4366 0.2564; neighbours 1 C at 1.26 Å, 3 Na at 2.27–2.39 Å
F ×8 at 0.8031 0.7828 0.8971; neighbours 2 Na at 2.28–2.41 Å, 2 Eu at 2.33–2.39 Å
F ×8 at 0.2102 0.3387 0.4182; neighbours 2 Eu at 2.33–2.37 Å, 2 Na at 2.39–2.55 Å
F ×8 at 0.6496 0.6229 0.0189; neighbours 2 Na at 2.19–2.34 Å, 2 Eu at 2.35 Å
Volume 123.1 Å³ per formula unit, formation energy -2.878 eV/atom

EuH6CNI3
Space group Cc (No. 9), 96 atoms in the conventional cell
Cell: a = 12.422 Å, b = 12.393 Å, c = 12.966 Å, β = 90.34 °
Eu ×4 at 0.5118 0.0025 0.0131; neighbours 6 I at 3.18–3.26 Å
Eu ×4 at 0.0184 0.9916 0.5112; neighbours 6 I at 3.19–3.26 Å
H ×4 at 0.3349 0.6860 0.7747; neighbours 1 C at 1.09 Å
H ×4 at 0.2792 0.7584 0.6681; neighbours 1 C at 1.08 Å
H ×4 at 0.3309 0.8297 0.7774; neighbours 1 C at 1.09 Å
H ×4 at 0.6399 0.1857 0.7784; neighbours 1 N at 1.03 Å
H ×4 at 0.6891 0.2522 0.8789; neighbours 1 N at 1.02 Å
H ×4 at 0.6366 0.3195 0.7808; neighbours 1 N at 1.03 Å
H ×4 at 0.7650 0.8265 0.8826; neighbours 1 N at 1.02 Å
H ×4 at 0.8345 0.8798 0.7868; neighbours 1 N at 1.03 Å
H ×4 at 0.7008 0.8844 0.7851; neighbours 1 N at 1.03 Å
H ×4 at 0.3320 0.1847 0.7736; neighbours 1 C at 1.09 Å
H ×4 at 0.6887 0.6905 0.7711; neighbours 1 C at 1.09 Å
H ×4 at 0.2641 0.2467 0.6674; neighbours 1 C at 1.08 Å
C ×4 at 0.2625 0.2319 0.7499; neighbours 3 H at 1.08 Å, 1 N at 1.49 Å
C ×4 at 0.2900 0.7572 0.7512; neighbours 3 H at 1.08 Å, 1 N at 1.49 Å
I ×4 at 0.7653 0.0662 0.0046; neighbours 2 Eu at 3.23–3.25 Å
I ×4 at 0.2650 0.9366 0.0020; neighbours 2 Eu at 3.18–3.19 Å
I ×4 at 0.4594 0.2553 0.9973; neighbours 2 Eu at 3.21–3.23 Å
I ×4 at 0.5906 0.7559 0.0147; neighbours 2 Eu at 3.20 Å
I ×4 at 0.5257 0.0005 0.7618; neighbours 2 Eu at 3.23–3.26 Å
I ×4 at 0.0127 0.0037 0.2599; neighbours 2 Eu at 3.23–3.26 Å
N ×4 at 0.7660 0.8374 0.8043; neighbours 3 H at 1.02 Å, 1 C at 1.49 Å
N ×4 at 0.6821 0.2533 0.8001; neighbours 3 H at 1.02 Å, 1 C at 1.49 Å
Volume 249.5 Å³ per formula unit, formation energy -0.726 eV/atom

EuH9C5N2O8
Space group C2 (No. 5), 50 atoms in the conventional cell
Cell: a = 11.436 Å, b = 7.061 Å, c = 6.556 Å, β = 108.89 °
Eu ×2 at 0.5000 0.8240 0.5000; neighbours 8 O at 2.35–2.44 Å
H ×4 at 0.7817 0.8982 0.8992; neighbours 1 N at 1.02 Å
H ×4 at 0.3752 0.2033 0.0232; neighbours 1 N at 1.01 Å
H ×4 at 0.4838 0.3645 0.3135; neighbours 1 C at 1.09 Å
H ×2 at 0.5000 0.7460 0.0000; neighbours 1 C at 1.09 Å
H ×4 at 0.6928 0.1937 0.3977; neighbours 1 C at 1.10 Å
C ×4 at 0.9087 0.9407 0.1954; neighbours 1 H at 1.09 Å, 1 O at 1.25 Å, 1 N at 1.31 Å
C ×2 at 0.5000 0.9005 0.0000; neighbours 1 H at 1.09 Å, 2 O at 1.26 Å
C ×4 at 0.7426 0.1197 0.5484; neighbours 1 H at 1.10 Å, 2 O at 1.25–1.26 Å
N ×4 at 0.3487 0.3397 0.0259; neighbours 2 H at 1.01 Å, 1 C at 1.31 Å
O ×4 at 0.8848 0.1086 0.2250; neighbours 1 C at 1.25 Å, 1 Eu at 2.40 Å
O ×4 at 0.5021 0.9844 0.8315; neighbours 1 C at 1.26 Å, 1 Eu at 2.44 Å
O ×4 at 0.6798 0.0101 0.6244; neighbours 1 C at 1.26 Å, 1 Eu at 2.35 Å
O ×4 at 0.3554 0.6491 0.6328; neighbours 1 C at 1.25 Å, 1 Eu at 2.44 Å
Volume 250.4 Å³ per formula unit, formation energy -1.047 eV/atom

NaEuH4CP2O7
Space group P2_1/c (No. 14), 64 atoms in the conventional cell
Cell: a = 6.662 Å, b = 14.960 Å, c = 6.650 Å, β = 90.58 °
Na ×4 at 0.6938 0.9714 0.6348; neighbours 6 O at 2.34–2.70 Å
Eu ×4 at 0.1742 0.9016 0.8976; neighbours 8 O at 2.29–2.59 Å
P ×4 at 0.3230 0.0976 0.8669; neighbours 3 O at 1.51–1.55 Å, 1 C at 1.80 Å
P ×4 at 0.0300 0.8397 0.3953; neighbours 3 O at 1.51 Å, 1 C at 1.81 Å
H ×4 at 0.4998 0.8053 0.7537; neighbours 1 O at 0.96 Å
H ×4 at 0.3570 0.7880 0.5717; neighbours 1 O at 0.98 Å
H ×4 at 0.1862 0.2436 0.8182; neighbours 1 C at 1.09 Å
H ×4 at 0.3172 0.2042 0.6056; neighbours 1 C at 1.09 Å
C ×4 at 0.2097 0.1857 0.7216; neighbours 2 H at 1.09 Å, 2 P at 1.80 Å
O ×4 at 0.1438 0.8994 0.2521; neighbours 1 P at 1.51 Å, 1 Na at 2.34 Å, 1 Eu at 2.37 Å
O ×4 at 0.3655 0.0190 0.7258; neighbours 1 P at 1.53 Å, 2 Na at 2.38–2.43 Å, 1 Eu at 2.46 Å
O ×4 at 0.1719 0.0616 0.0222; neighbours 1 P at 1.55 Å, 2 Eu at 2.43–2.53 Å, 1 Na at 2.49 Å
O ×4 at 0.9902 0.8868 0.5948; neighbours 1 P at 1.53 Å, 1 Eu at 2.36 Å, 1 Na at 2.36 Å
O ×4 at 0.5059 0.1363 0.9702; neighbours 1 P at 1.51 Å, 1 Eu at 2.37 Å
O ×4 at 0.1329 0.7497 0.4311; neighbours 1 P at 1.53 Å, 1 Eu at 2.29 Å
O ×4 at 0.4281 0.8348 0.6458; neighbours 2 H at 0.96 Å, 1 Eu at 2.59 Å, 1 Na at 2.70 Å
Volume 165.7 Å³ per formula unit, formation energy -2.017 eV/atom

LiEu4C3N6I3
Space group P6_3/mmc (No. 194), 34 atoms in the conventional cell
Cell: a = 10.665 Å, c = 6.752 Å
Li ×2 at 0.0000 0.0000 0.5000; neighbours 6 I at 2.94 Å
Eu ×6 at 0.7886 0.5772 0.2500; neighbours 4 N at 2.58 Å, 4 I at 3.41–3.69 Å
Eu ×2 at 0.6667 0.3333 0.7500; neighbours 6 N at 2.63 Å, 3 I at 3.75 Å
C ×6 at 0.0000 0.5000 0.0000; neighbours 2 N at 1.23 Å
I ×6 at 0.8699 0.1301 0.7500; neighbours 2 Li at 2.94 Å, 5 Eu at 3.41–3.75 Å
N ×12 at 0.4340 0.5660 0.9754; neighbours 1 C at 1.23 Å, 3 Eu at 2.58–2.63 Å
Volume 332.5 Å³ per formula unit, formation energy -1.153 eV/atom